TaPt3 polymorphs (calculated, ±7 meV/atom)

1) Pmmn, 61.1 Å³ per formula unit, energy above the lowest 0 meV/atom
   Ta: 12 Pt at 2.76–2.82 Å, 4 Ta at 3.91 Å
   Pt: 8 Pt at 2.76–2.82 Å, 4 Ta at 2.77–2.82 Å
   Pt: 4 Ta at 2.76 Å, 8 Pt at 2.77–2.82 Å
2) P2_1/m, 61.1 Å³ per formula unit, energy above the lowest 1 meV/atom
   Ta: 12 Pt at 2.73–2.82 Å, 4 Ta at 3.90 Å
   Ta: 12 Pt at 2.73–2.82 Å, 4 Ta at 3.91–3.96 Å
   Pt: 8 Pt at 2.76–2.80 Å, 4 Ta at 2.77–2.82 Å
   Pt: 8 Pt at 2.75–2.84 Å, 4 Ta at 2.78–2.82 Å
   Pt: 8 Pt at 2.76–2.83 Å, 4 Ta at 2.78–2.79 Å
   Pt: 4 Ta at 2.73–2.77 Å, 8 Pt at 2.76–2.84 Å

---

Relaxed crystal structure (±0.7 kcal/mol per atom)

Pt3Te4
Space group C2/m (No. 12), 14 atoms in the conventional cell
Cell: a = 12.862 Å, b = 3.811 Å, c = 7.504 Å, β = 116.44 °
Te ×4 at 0.9983 0.5000 0.7617
Te ×4 at 0.7300 0.5000 0.7608
Pt ×4 at 0.6661 0.5000 0.3410
Pt ×2 at 0.5000 0.5000 0.5000
Volume 164.7 Å³ per formula unit, formation energy -29 kcal/mol

---

Mixtures of solids and their lowest-energy products at 0 K

PtTe2 + BeTe: no products of lower energy found
Cr2O3 + SnO2: no products of lower energy found
YbCl3 + TcCl4: no products of lower energy found

---

Median bond lengths in relaxed crystals

- Pt–Te: neighbours 6, average length, median 2.68 Å, average length, middle 80% 2.66–2.69 Å, crystals 5, example TaPtTe5

---

Relaxed crystal structures (±0.05 eV/atom)

### PtBiTe
Space group P2_13 (No. 198), 12 atoms in the conventional cell
Cell: a = 6.637 Å
Bi ×4 at 0.8680 0.8680 0.8680; neighbours 3 Pt at 2.77 Å, 1 Te at 2.98 Å
Te ×4 at 0.1274 0.1274 0.1274; neighbours 3 Pt at 2.71 Å, 1 Bi at 2.98 Å
Pt ×4 at 0.5060 0.5060 0.5060; neighbours 3 Te at 2.71 Å, 3 Bi at 2.77 Å
Volume 73.1 Å³ per formula unit, formation energy -0.314 eV/atom
Same arrangement of atoms: IrAsSe, RhSbS, RhBiTe, NiSbS

### MgCu2O4F2
Space group C2 (No. 5), 18 atoms in the conventional cell
Cell: a = 11.761 Å, b = 5.063 Å, c = 3.337 Å, β = 96.68 °
Mg ×2 at 0.5000 0.3544 0.5000; neighbours 6 O at 2.00–2.02 Å
Cu ×4 at 0.8490 0.3649 0.8791; neighbours 2 F at 1.93–1.96 Å, 3 O at 1.94–2.22 Å
O ×4 at 0.5650 0.1901 0.0301; neighbours 1 O at 1.52 Å, 1 Cu at 1.94 Å, 2 Mg at 2.00–2.02 Å
O ×4 at 0.9357 0.2204 0.4656; neighbours 1 O at 1.50 Å, 2 Cu at 1.95–2.22 Å, 1 Mg at 2.00 Å
F ×4 at 0.7546 0.0526 0.7993; neighbours 2 Cu at 1.93–1.96 Å
Volume 98.7 Å³ per formula unit, formation energy -1.290 eV/atom

### SrCdSi
Space group F-43m (No. 216), 12 atoms in the conventional cell
Cell: a = 6.878 Å
Sr ×4 at 0.2500 0.2500 0.2500; neighbours 4 Si at 2.98 Å, 6 Cd at 3.44 Å, 12 Sr at 4.86 Å
Cd ×4 at 0.2500 0.7500 0.2500; neighbours 4 Si at 2.98 Å, 6 Sr at 3.44 Å
Si ×4 at 0.0000 0.5000 0.5000; neighbours 4 Cd at 2.98 Å, 4 Sr at 2.98 Å
Volume 81.3 Å³ per formula unit, formation energy -0.244 eV/atom
Same arrangement of atoms: YNiP, LiCeSn, LaPtSb, YbNiSb

### ScC
Space group P6_3/mmc (No. 194), 4 atoms in the conventional cell
Cell: a = 3.925 Å, c = 4.605 Å
Sc ×2 at 0.3333 0.6667 0.7500; neighbours 5 C at 2.27–2.30 Å, 12 Sc at 3.23–3.93 Å
C ×2 at 0.3333 0.6667 0.2500; neighbours 5 Sc at 2.27–2.30 Å
Volume 30.7 Å³ per formula unit, formation energy 0.047 eV/atom
Same arrangement of atoms: TcB

### Ba2PdO3
Space group Immm (No. 71), 12 atoms in the conventional cell
Cell: a = 3.809 Å, b = 4.077 Å, c = 13.263 Å
Ba ×4 at 0.5000 0.0000 0.1455; neighbours 7 O at 2.65–2.79 Å
Pd ×2 at 0.5000 0.0000 0.5000; neighbours 4 O at 2.04 Å
O ×4 at 0.5000 0.0000 0.3454; neighbours 1 Pd at 2.05 Å, 5 Ba at 2.65–2.79 Å
O ×2 at 0.0000 0.0000 0.0000; neighbours 2 Pd at 2.04 Å, 4 Ba at 2.71 Å
Volume 103.0 Å³ per formula unit, formation energy -2.260 eV/atom

### Pm2RuPd
Space group Fm-3m (No. 225), 16 atoms in the conventional cell
Cell: a = 6.966 Å
Pm ×8 at 0.2500 0.2500 0.2500; neighbours 4 Pd at 3.02 Å, 4 Ru at 3.02 Å, 18 Pm at 3.48–4.93 Å
Pd ×4 at 0.5000 0.0000 0.0000; neighbours 8 Pm at 3.02 Å, 6 Ru at 3.48 Å
Ru ×4 at 0.5000 0.0000 0.5000; neighbours 8 Pm at 3.02 Å, 6 Pd at 3.48 Å
Volume 84.5 Å³ per formula unit, formation energy -0.515 eV/atom

### TbPt4In
Space group F-43m (No. 216), 24 atoms in the conventional cell
Cell: a = 7.526 Å
Tb ×4 at 0.5000 0.5000 0.5000; neighbours 12 Pt at 3.12 Å, 4 In at 3.26 Å
In ×4 at 0.2500 0.2500 0.7500; neighbours 12 Pt at 3.12 Å, 4 Tb at 3.26 Å
Pt ×16 at 0.1246 0.8754 0.8754; neighbours 6 Pt at 2.65 Å, 3 In at 3.12 Å, 3 Tb at 3.12 Å
Volume 106.6 Å³ per formula unit, formation energy -0.816 eV/atom
Same arrangement of atoms: ZrCo4Al, Be4TiTa, ErCu4Cd, ZrTiCo4

### Li3Mn2C2P2O14
Space group P1 (No. 1), 46 atoms in the conventional cell
Cell: a = 7.701 Å, b = 8.234 Å, c = 8.330 Å, α = 87.54 °, β = 80.81 °, γ = 75.72 °
Li ×1 at 0.2136 0.8400 0.2557; neighbours 5 O at 1.91–2.33 Å
Li ×1 at 0.6808 0.4483 0.2759; neighbours 4 O at 1.86–2.20 Å
Li ×1 at 0.3564 0.1613 0.1771; neighbours 4 O at 1.91–2.05 Å
Li ×1 at 0.1531 0.4103 0.7514; neighbours 4 O at 1.88–2.17 Å
Li ×1 at 0.6167 0.8456 0.7937; neighbours 4 O at 1.87–2.27 Å
Li ×1 at 0.0210 0.7652 0.9324; neighbours 3 O at 1.89–1.98 Å
Mn ×1 at 0.7830 0.9809 0.3404; neighbours 6 O at 1.86–1.95 Å, 1 C at 2.36 Å
Mn ×1 at 0.2851 0.4796 0.3335; neighbours 6 O at 1.92–2.15 Å, 1 C at 2.36 Å
Mn ×1 at 0.7132 0.5128 0.6586; neighbours 6 O at 1.85–1.93 Å, 1 C at 2.35 Å
Mn ×1 at 0.2009 0.0220 0.6687; neighbours 6 O at 1.89–2.17 Å, 1 C at 2.36 Å
P ×1 at 0.4940 0.7633 0.4290; neighbours 4 O at 1.53 Å
P ×1 at 0.9812 0.2518 0.4196; neighbours 4 O at 1.51–1.57 Å
P ×1 at 0.0023 0.7379 0.5801; neighbours 4 O at 1.51–1.55 Å
P ×1 at 0.5158 0.2455 0.5743; neighbours 4 O at 1.51–1.55 Å
C ×1 at 0.2342 0.5183 0.0608; neighbours 3 O at 1.24–1.32 Å, 1 Mn at 2.36 Å
C ×1 at 0.7274 0.9893 0.0690; neighbours 3 O at 1.22–1.32 Å, 1 Mn at 2.36 Å
C ×1 at 0.2508 0.9986 0.9415; neighbours 3 O at 1.25–1.31 Å, 1 Mn at 2.36 Å
C ×1 at 0.7728 0.4838 0.9280; neighbours 3 O at 1.21–1.32 Å, 1 Mn at 2.35 Å
O ×1 at 0.3650 0.4011 0.1042; neighbours 1 C at 1.30 Å, 1 Mn at 1.99 Å, 1 Li at 2.05 Å
O ×1 at 0.8793 0.9081 0.1174; neighbours 1 C at 1.31 Å, 1 Mn at 1.95 Å, 1 Li at 1.98 Å
O ×1 at 0.2817 0.9853 0.0844; neighbours 1 C at 1.25 Å, 2 Li at 1.91 Å
O ×1 at 0.1494 0.6189 0.1829; neighbours 1 C at 1.32 Å, 1 Mn at 1.92 Å, 1 Li at 2.14 Å
O ×1 at 0.8038 0.4659 0.0669; neighbours 1 C at 1.21 Å, 1 Li at 1.86 Å
O ×1 at 0.6211 0.0800 0.1896; neighbours 1 C at 1.32 Å, 1 Mn at 1.93 Å, 1 Li at 2.00 Å
O ×1 at 0.4432 0.6632 0.3014; neighbours 1 P at 1.53 Å, 2 Li at 2.07–2.20 Å, 1 Mn at 2.15 Å
O ×1 at 0.1575 0.2805 0.3293; neighbours 1 P at 1.51 Å, 1 Li at 1.91 Å, 1 Mn at 2.11 Å
O ×1 at 0.6768 0.7999 0.3582; neighbours 1 P at 1.53 Å, 1 Mn at 1.86 Å
O ×1 at 0.8962 0.1589 0.3068; neighbours 1 P at 1.55 Å, 1 Mn at 1.87 Å
O ×1 at 0.3411 0.9224 0.4653; neighbours 1 P at 1.53 Å, 1 Mn at 1.95 Å, 1 Li at 2.33 Å
O ×1 at 0.4949 0.3425 0.4131; neighbours 1 P at 1.54 Å, 1 Mn at 1.92 Å, 1 Li at 2.03 Å
O ×1 at 0.9887 0.8471 0.4244; neighbours 1 P at 1.55 Å, 1 Mn at 1.91 Å, 1 Li at 2.04 Å
O ×1 at 0.8419 0.4252 0.4544; neighbours 1 P at 1.57 Å, 1 Mn at 1.90 Å, 1 Li at 2.06 Å
O ×1 at 0.1405 0.5697 0.5373; neighbours 1 P at 1.54 Å, 1 Mn at 1.94 Å, 1 Li at 2.17 Å
O ×1 at 0.5139 0.6584 0.5853; neighbours 1 P at 1.54 Å, 1 Mn at 1.87 Å
O ×1 at 0.0052 0.1586 0.5781; neighbours 1 P at 1.51 Å, 1 Mn at 1.89 Å
O ×1 at 0.6435 0.0694 0.5349; neighbours 1 P at 1.55 Å, 1 Mn at 1.86 Å
O ×1 at 0.0589 0.8264 0.7106; neighbours 1 P at 1.51 Å, 1 Li at 1.89 Å, 1 Mn at 2.15 Å
O ×1 at 0.3345 0.2258 0.6608; neighbours 1 P at 1.51 Å, 1 Li at 1.88 Å, 1 Mn at 2.17 Å
O ×1 at 0.5994 0.3378 0.6871; neighbours 1 P at 1.54 Å, 1 Mn at 1.85 Å
O ×1 at 0.8163 0.7042 0.6487; neighbours 1 P at 1.54 Å, 1 Mn at 1.93 Å, 1 Li at 1.96 Å
O ×1 at 0.3597 0.9116 0.8212; neighbours 1 C at 1.31 Å, 1 Li at 1.90 Å, 1 Mn at 1.95 Å
O ×1 at 0.1864 0.5401 0.9253; neighbours 1 C at 1.24 Å, 2 Li at 1.92–1.97 Å
O ×1 at 0.8850 0.4132 0.7990; neighbours 1 C at 1.32 Å, 1 Mn at 1.92 Å, 1 Li at 2.03 Å
O ×1 at 0.6893 0.9779 0.9343; neighbours 1 C at 1.22 Å, 1 Li at 1.87 Å
O ×1 at 0.6251 0.5785 0.8799; neighbours 1 C at 1.32 Å, 1 Mn at 1.91 Å, 1 Li at 2.27 Å
O ×1 at 0.1089 0.0941 0.8933; neighbours 1 C at 1.29 Å, 1 Mn at 1.95 Å
Volume 252.7 Å³ per formula unit, formation energy -2.126 eV/atom

---

Mixtures of solids and their lowest-energy products at 0 K

PtTe2 + PdTe2: no products of lower energy found

2 AuBr3 + 3 Fe = 2 Au + 3 FeBr2
Formation energies (eV): AuBr3 -0.409; Fe 0.000; Au 0.000; FeBr2 -2.426.
ΔE = 2×(0.000) + 3×(-2.426) − 2×(-0.409) − 3×(0.000) ≈ -6.46 ± 0.2 eV

12 P2O5 + 40 Tm = 8 Tm2O3 + 15 TmP + 9 TmPO4
Formation energies (eV): P2O5 -15.7730; Tm 0.0000; Tm2O3 -19.6988; TmP -3.5745; TmPO4 -20.4496.
ΔE = 8×(-19.6988) + 15×(-3.5745) + 9×(-20.4496) − 12×(-15.7730) − 40×(0.0000) ≈ -205.98 ± 0.8 eV

2 Pr2Te3 + WTe2 = W + 4 PrTe2
Formation energies (eV): Pr2Te3 -8.60; WTe2 -0.47; W 0.00; PrTe2 -4.52.
ΔE = 1×(0.00) + 4×(-4.52) − 2×(-8.60) − 1×(-0.47) = -0.41 ± 0.5 eV

ThBr4 + Ir: no products of lower energy found

BeO + PdO: no products of lower energy found

Al2Te3 + Tb2Te3: no products of lower energy found

RhI3 + PtI4: no products of lower energy found

US3 + P2S3 = UP2S6
Formation energies (eV): US3 -5.69; P2S3 -1.05; UP2S6 -7.44.
ΔE = 1×(-7.44) − 1×(-5.69) − 1×(-1.05) = -0.70 ± 0.2 eV

EuSe + Ag2Se: no products of lower energy found